Crystal structures (calculated, ±5 kJ/mol per atom)

### CoLa2Ti2O8
Space group P-4m2 (No. 115), 13 atoms in the conventional cell
Cell: a = 3.681 Å, c = 12.639 Å
La ×2; neighbours 9 O at 2.41–2.65 Å
Ti ×2; neighbours 6 O at 1.79–2.75 Å
Co ×1; neighbours 4 O at 2.02 Å
O ×2; neighbours 1 Ti at 1.79 Å, 2 Co at 2.02 Å
O ×2; neighbours 5 La at 2.41–2.65 Å, 1 Ti at 2.75 Å
O ×2; neighbours 2 Ti at 1.91 Å, 2 La at 2.53 Å
O ×2; neighbours 2 Ti at 1.92 Å, 2 La at 2.50 Å
Volume 171.3 Å³ per formula unit, formation energy -3989 kJ/mol

---

### CH6N8O5
Space group P2_1/m (No. 11), 40 atoms in the conventional cell
Cell: a = 7.228 Å, b = 5.808 Å, c = 9.816 Å, β = 110.50 °
H ×2; neighbours 1 O at 0.97 Å
H ×2; neighbours 1 N at 1.02 Å
H ×2; neighbours 1 N at 1.02 Å
H ×2; neighbours 1 O at 0.97 Å
H ×2; neighbours 1 N at 1.01 Å
H ×2; neighbours 1 N at 1.01 Å
C ×2; neighbours 3 N at 1.31–1.38 Å
N ×2; neighbours 2 H at 1.01 Å, 1 C at 1.31 Å
N ×2; neighbours 2 O at 1.22–1.25 Å, 1 N at 1.36 Å
N ×2; neighbours 2 O at 1.22–1.24 Å, 1 N at 1.37 Å
N ×2; neighbours 2 N at 1.12–1.25 Å
N ×2; neighbours 2 N at 1.36 Å
N ×2; neighbours 1 N at 1.25 Å, 1 C at 1.38 Å
N ×2; neighbours 2 H at 1.01 Å, 1 C at 1.31 Å
N ×2; neighbours 1 N at 1.12 Å
O ×2; neighbours 1 N at 1.22 Å
O ×2; neighbours 1 N at 1.24 Å
O ×2; neighbours 2 H at 0.97 Å
O ×2; neighbours 1 N at 1.22 Å
O ×2; neighbours 1 N at 1.25 Å
Volume 193.0 Å³ per formula unit, formation energy -194 kJ/mol

---

### W5O7
Space group Cmcm (No. 63), 48 atoms in the conventional cell
Cell: a = 3.327 Å, b = 10.660 Å, c = 15.816 Å
W ×8; neighbours 6 O at 2.07–2.13 Å, 3 W at 2.70 Å
W ×4; neighbours 2 O at 2.13 Å, 8 W at 2.71–2.82 Å
W ×8; neighbours 6 O at 1.90–2.23 Å, 3 W at 2.70–2.82 Å
O ×8; neighbours 4 W at 2.07–2.11 Å
O ×8; neighbours 3 W at 2.07–2.09 Å
O ×8; neighbours 5 W at 2.13–2.23 Å
O ×4; neighbours 2 W at 1.90 Å
Volume 140.2 Å³ per formula unit, formation energy -1404 kJ/mol

---

### MoN
Space group R3m (No. 160), 6 atoms in the conventional cell
Cell: a = 3.400 Å, c = 7.091 Å
Mo ×3; neighbours 4 N at 1.98–2.13 Å
N ×3; neighbours 4 Mo at 1.98–2.13 Å
Volume 23.7 Å³ per formula unit, formation energy -15 kJ/mol

---

### Fe2O3
Space group R-3c (No. 167), 30 atoms in the conventional cell
Cell: a = 5.017 Å, c = 13.620 Å
Fe ×12; neighbours 6 O at 1.94–2.09 Å
O ×18; neighbours 4 Fe at 1.94–2.09 Å
Volume 49.5 Å³ per formula unit, formation energy -830 kJ/mol

---

### KTeO2F
Space group P2_1/c (No. 14), 60 atoms in the conventional cell
Cell: a = 6.147 Å, b = 14.895 Å, c = 12.827 Å, β = 114.56 °
K ×4; neighbours 3 F at 2.53–2.63 Å, 3 O at 2.59–2.92 Å
K ×4; neighbours 4 F at 2.63–3.17 Å, 4 O at 2.65–2.85 Å
K ×4; neighbours 7 O at 2.75–3.25 Å, 2 F at 2.77–2.85 Å
Te ×4; neighbours 3 O at 1.81–2.09 Å, 1 F at 2.10 Å
Te ×4; neighbours 3 O at 1.81–2.07 Å, 1 F at 2.09 Å
Te ×4; neighbours 3 O at 1.82–2.06 Å, 1 F at 2.08 Å
O ×4; neighbours 1 Te at 1.81 Å, 4 K at 2.59–3.25 Å
O ×4; neighbours 1 Te at 1.82 Å, 2 K at 2.78–2.81 Å
O ×4; neighbours 2 Te at 1.92–2.07 Å, 2 K at 2.92–3.08 Å
O ×4; neighbours 1 Te at 1.81 Å, 3 K at 2.63–3.04 Å
O ×4; neighbours 2 Te at 1.89–2.09 Å, 2 K at 2.77–3.04 Å
O ×4; neighbours 2 Te at 1.91–2.06 Å, 1 K at 2.85 Å
F ×4; neighbours 1 Te at 2.09 Å, 3 K at 2.53–2.77 Å
F ×4; neighbours 1 Te at 2.08 Å, 3 K at 2.56–3.17 Å
F ×4; neighbours 1 Te at 2.10 Å, 3 K at 2.63–2.85 Å
Volume 89.0 Å³ per formula unit, formation energy -896 kJ/mol